## Crystal structures (calculated, machine-learned potential, ±0.03 eV per atom)

### RbCSO3F3
Space group P2_1 (No. 4), 18 atoms in the conventional cell
Cell: a = 5.181 Å, b = 5.747 Å, c = 9.553 Å, β = 102.24 °
Rb ×2 at 0.9782 0.6551 0.3505
C ×2 at 0.3619 0.0570 0.1359
S ×2 at 0.5843 0.6787 0.6832
O ×2 at 0.6216 0.0322 0.3962
O ×2 at 0.4883 0.4169 0.2977
O ×2 at 0.1608 0.1511 0.3546
F ×2 at 0.1807 0.1766 0.0447
F ×2 at 0.4149 0.5580 0.9115
F ×2 at 0.2792 0.8371 0.1368
Volume 139.0 Å³ per formula unit, formation energy -16.22 eV per formula unit

### RbCSO3F3
Space group Cm (No. 8), 144 atoms in the conventional cell
Cell: a = 19.144 Å, b = 23.443 Å, c = 5.001 Å, β = 100.18 °
Rb ×4 at 0.4893 0.3724 0.5192
Rb ×4 at 0.6594 0.7474 0.4808
Rb ×2 at 0.1146 0.0000 0.4416
Rb ×4 at 0.5342 0.1247 0.4975
Rb ×2 at 0.6845 0.0000 0.4550
C ×4 at 0.4057 0.7893 0.8856
C ×4 at 0.7844 0.8465 0.1057
C ×4 at 0.2480 0.1085 0.1899
C ×2 at 0.8662 0.0000 0.8678
C ×2 at 0.4226 0.0000 0.7581
S ×2 at 0.9631 0.0000 0.9151
S ×4 at 0.4900 0.2494 0.9268
S ×4 at 0.6938 0.1252 0.0583
S ×4 at 0.1538 0.8761 0.0738
S ×2 at 0.5186 0.0000 0.8813
O ×4 at 0.4734 0.6946 0.0180
O ×4 at 0.1265 0.8752 0.3258
O ×4 at 0.1293 0.0766 0.8976
O ×2 at 0.9771 0.0000 0.6400
O ×4 at 0.6551 0.8338 0.8744
O ×2 at 0.5466 0.0000 0.6304
O ×4 at 0.5352 0.2147 0.1234
O ×4 at 0.6992 0.9313 0.9503
O ×4 at 0.6774 0.8736 0.3299
O ×4 at 0.6540 0.3210 0.9450
O ×4 at 0.4829 0.5521 0.0629
O ×4 at 0.5310 0.0523 0.0345
O ×4 at 0.5075 0.2483 0.6571
F ×4 at 0.2773 0.8511 0.3610
F ×4 at 0.8061 0.8418 0.8696
F ×4 at 0.4140 0.1582 0.7898
F ×4 at 0.3843 0.2052 0.1230
F ×4 at 0.7863 0.2053 0.2192
F ×4 at 0.3551 0.2367 0.7128
F ×4 at 0.8298 0.8798 0.2686
F ×4 at 0.4042 0.9540 0.6052
F ×4 at 0.2553 0.0587 0.3209
F ×4 at 0.8398 0.9541 0.7277
F ×4 at 0.2829 0.1058 0.9837
F ×2 at 0.3867 0.0000 0.9614
F ×2 at 0.8446 0.0000 0.1052
Volume 138.1 Å³ per formula unit, formation energy -16.24 eV per formula unit

### RbC2Sb2O4F5
Space group P2_12_12_1 (No. 19), 56 atoms in the conventional cell
Cell: a = 5.842 Å, b = 6.570 Å, c = 22.595 Å
Rb ×4 at 0.9732 0.0045 0.0048
Sb ×4 at 0.9943 0.9883 0.3857
Sb ×4 at 0.0267 0.5486 0.8585
C ×4 at 0.1785 0.4455 0.7353
C ×4 at 0.1847 0.3672 0.2554
O ×4 at 0.1966 0.3875 0.6830
O ×4 at 0.5557 0.2200 0.7783
O ×4 at 0.2809 0.6844 0.8103
O ×4 at 0.0541 0.3645 0.7742
F ×4 at 0.2441 0.6974 0.5966
F ×4 at 0.2521 0.3542 0.8885
F ×4 at 0.6741 0.7664 0.0814
F ×4 at 0.0759 0.9258 0.4695
F ×4 at 0.8223 0.2061 0.4245
Volume 216.8 Å³ per formula unit, formation energy -27.87 eV per formula unit

### RuC6Sb2O6F12
Space group P4/mnc (No. 128), 54 atoms in the conventional cell
Cell: a = 8.097 Å, c = 12.194 Å
Sb ×4 at 0.0000 0.5000 0.7500
Ru ×2 at 0.0000 0.0000 0.5000
C ×8 at 0.1313 0.2122 0.5000
C ×4 at 0.5000 0.5000 0.1653
O ×8 at 0.2029 0.3303 0.5000
O ×4 at 0.5000 0.5000 0.2571
F ×8 at 0.8364 0.6636 0.7500
F ×16 at 0.8908 0.3789 0.3599
Volume 399.7 Å³ per formula unit, formation energy -46.27 eV per formula unit


## Crystal structure

RuC6Sb4O6F22
Space group P2_1/c (No. 14), 78 atoms in the conventional cell
Cell: a = 9.520 Å, b = 12.401 Å, c = 11.118 Å, β = 120.52 °
Sb ×4 at 0.4009 0.3012 0.0010; neighbours 6 F at 1.85–2.06 Å
Sb ×4 at 0.7599 0.1311 0.2789; neighbours 6 F at 1.84–2.02 Å
Ru ×2 at 0.0000 0.0000 0.0000; neighbours 6 C at 2.02 Å
C ×4 at 0.2397 0.5235 0.5730; neighbours 1 O at 1.12 Å, 1 Ru at 2.02 Å
C ×4 at 0.0347 0.5567 0.6836; neighbours 1 O at 1.12 Å, 1 Ru at 2.02 Å
C ×4 at 0.0533 0.1508 0.0792; neighbours 1 O at 1.12 Å, 1 Ru at 2.02 Å
O ×4 at 0.9135 0.7661 0.8760; neighbours 1 C at 1.12 Å
O ×4 at 0.6260 0.0338 0.8820; neighbours 1 C at 1.12 Å
O ×4 at 0.9440 0.4114 0.2144; neighbours 1 C at 1.12 Å
F ×4 at 0.5222 0.7352 0.6036; neighbours 1 Sb at 1.85 Å
F ×4 at 0.2941 0.9969 0.8222; neighbours 1 Sb at 1.86 Å
F ×4 at 0.4123 0.6151 0.9054; neighbours 1 Sb at 1.86 Å
F ×4 at 0.4684 0.6830 0.3549; neighbours 2 Sb at 2.02–2.06 Å
F ×4 at 0.2072 0.7301 0.6441; neighbours 1 Sb at 1.88 Å
F ×4 at 0.9738 0.0919 0.4030; neighbours 1 Sb at 1.85 Å
F ×4 at 0.6621 0.6516 0.8758; neighbours 1 Sb at 1.85 Å
F ×4 at 0.1857 0.6854 0.3496; neighbours 1 Sb at 1.87 Å
F ×4 at 0.2762 0.3997 0.8597; neighbours 1 Sb at 1.86 Å
F ×4 at 0.3248 0.9165 0.6136; neighbours 1 Sb at 1.84 Å
F ×4 at 0.2326 0.3014 0.4378; neighbours 1 Sb at 1.88 Å
Volume 565.3 Å³ per formula unit, formation energy -74.43 eV per formula unit